## LiAg2Si polymorphs (computed, ±3 kJ/mol)

1) Fm-3m, 59.7 Å³ per formula unit, relative energy 0.0 kJ/mol
   Li: 8 Ag at 2.69 Å
   Si: 8 Ag at 2.69 Å
   Ag: 4 Si at 2.69 Å, 4 Li at 2.69 Å, 6 Ag at 3.10 Å

2) P4/mmm, 60.5 Å³ per formula unit, relative energy 27.0 kJ/mol
   Li: 8 Ag at 2.71 Å, 4 Si at 2.97 Å
   Si: 8 Ag at 2.71 Å, 4 Li at 2.97 Å
   Ag: 4 Si at 2.71 Å, 4 Li at 2.71 Å, 6 Ag at 2.97–3.43 Å

3) F-43m, 61.9 Å³ per formula unit, relative energy 41.1 kJ/mol
   Li: 10 Ag at 2.72–3.14 Å, 4 Si at 2.72 Å
   Si: 4 Li at 2.72 Å, 10 Ag at 2.72–3.14 Å
   Ag: 4 Si at 2.72 Å, 4 Ag at 2.72 Å, 6 Li at 3.14 Å
   Ag: 4 Li at 2.72 Å, 4 Ag at 2.72 Å, 6 Si at 3.14 Å

---

## RAgSn (P6_3mc), R = Ce, Pr, Nd, Tb, Dy, Ho, Er, Tm and Lu (±0.05 eV/atom)

- CeAgSn: a 4.764 Å, c 7.671 Å, R–Ag distance 3.17 Å, formation energy -0.715 eV/atom
- PrAgSn: a 4.736 Å, c 7.607 Å, R–Ag distance 3.13 Å, formation energy -0.736 eV/atom
- NdAgSn: a 4.722 Å, c 7.552 Å, R–Ag distance 3.12 Å, formation energy -0.731 eV/atom
- TbAgSn: a 4.670 Å, c 7.339 Å, R–Ag distance 3.05 Å, formation energy -0.697 eV/atom
- DyAgSn: a 4.657 Å, c 7.316 Å, R–Ag distance 3.04 Å, formation energy -0.694 eV/atom
- HoAgSn: a 4.645 Å, c 7.294 Å, R–Ag distance 3.02 Å, formation energy -0.690 eV/atom
- ErAgSn: a 4.634 Å, c 7.272 Å, R–Ag distance 3.01 Å, formation energy -0.679 eV/atom
- TmAgSn: a 4.628 Å, c 7.260 Å, R–Ag distance 3.00 Å, formation energy -0.661 eV/atom
- LuAgSn: a 4.610 Å, c 7.199 Å, R–Ag distance 2.98 Å, formation energy -0.606 eV/atom

---

## Li2AgSn polymorphs (±7 meV/atom)

A) F-43m, 68.1 Å³ per formula unit, relative energy 0 meV/atom; a = 6.481 Å
   Li (0.500, 0.500, 0.500): 4 Sn at 2.81 Å, 4 Li at 2.81 Å, 6 Ag at 3.24 Å
   Li (0.750, 0.250, 0.250): 4 Ag at 2.81 Å, 4 Li at 2.81 Å, 6 Sn at 3.24 Å
   Ag (0.000, 0.500, 0.500): 10 Li at 2.81–3.24 Å, 4 Sn at 2.81 Å
   Sn (0.250, 0.750, 0.750): 10 Li at 2.81–3.24 Å, 4 Ag at 2.81 Å

B) Fm-3m, 66.0 Å³ per formula unit, relative energy 80 meV/atom; a = 6.416 Å
   Li (0.250, 0.750, 0.750): 4 Sn at 2.78 Å, 4 Ag at 2.78 Å
   Ag (0.000, 0.500, 0.000): 8 Li at 2.78 Å, 6 Sn at 3.21 Å
   Sn (0.500, 0.000, 0.500): 8 Li at 2.78 Å, 6 Ag at 3.21 Å